## Li2Mn3WO8 polymorphs (computed, ±2 kcal/mol)

A) P2_12_12_1, 154.4 Å³ per formula unit, energy above the lowest 7.6 kcal/mol; a = 8.317 Å, b = 8.341 Å, c = 8.904 Å
   Li: 4 O at 1.97–2.09 Å
   Mn: 6 O at 1.86–2.38 Å
   W: 6 O at 1.84–2.09 Å
   O: 0 to 1 W at 1.84–2.09 Å, 1 Li at 1.97–2.09 Å, 2 to 3 Mn at 1.86–2.38 Å
B) Pc, 155.1 Å³ per formula unit, energy above the lowest 10.0 kcal/mol; a = 6.081 Å, b = 6.094 Å, c = 10.143 Å, β = 124.4 °
   Li: 4 O at 1.95–2.21 Å
   Mn: 6 O at 1.89–2.36 Å
   W: 6 O at 1.84–2.09 Å
   O: 2 to 3 Mn at 1.89–2.36 Å, 1 Li at 1.95–2.21 Å, 0 to 1 W at 1.84–2.09 Å
C) Cm, 148.0 Å³ per formula unit, energy above the lowest 0.0 kcal/mol; a = 10.506 Å, b = 5.814 Å, c = 9.716 Å, β = 93.8 °
   Li: 4 to 5 O at 1.82–2.25 Å
   Mn: 6 O at 1.88–2.35 Å
   W: 6 O at 1.79–2.25 Å
   O: 0 to 1 W at 1.79–2.25 Å, 2 to 3 Mn at 1.88–2.35 Å, 0 to 2 Li at 1.82–2.25 Å


## Li2Mn5Fe2O12 polymorphs (±7 meV/atom)

A) P2_1, 212.7 Å³ per formula unit, energy above the lowest 90 meV/atom; a = 5.022 Å, b = 8.938 Å, c = 9.734 Å, β = 103.2 °
   Li: 6 O at 1.94–2.39 Å
   Mn: 6 O at 1.87–2.38 Å, 0 to 1 Mn at 2.81 Å
   Fe: 6 O at 1.92–2.24 Å
   O: 2 to 3 Mn at 1.87–2.38 Å, 0 to 2 Li at 1.94–2.39 Å, 1 Fe at 1.92–2.24 Å
B) Cc, 216.5 Å³ per formula unit, energy above the lowest 0 meV/atom; a = 8.249 Å, b = 8.247 Å, c = 13.375 Å, β = 107.9 °
   Li: 4 O at 1.95–2.05 Å
   Mn: 6 O at 1.87–2.16 Å
   Fe: 4 to 6 O at 1.84–2.08 Å
   O: 0 to 2 Fe at 1.84–2.08 Å, 2 to 3 Mn at 1.87–2.16 Å, 0 to 1 Li at 1.95–2.05 Å


## Li2MnBO4 polymorphs

1) Pnma, 71.9 Å³ per formula unit, energy above the lowest 0 meV/atom
   Li: 4 O at 1.85–2.09 Å
   Mn: 6 O at 1.89–2.69 Å
   B: 4 O at 1.45–1.50 Å
   O: 1 B at 1.45–1.50 Å, 1 to 2 Mn at 1.89–2.69 Å, 2 Li at 1.85–2.09 Å
2) P-1, 84.5 Å³ per formula unit, energy above the lowest 4 meV/atom
   Li: 4 O at 1.86–2.33 Å
   Mn: 4 O at 1.82–1.99 Å
   B: 3 O at 1.34–1.40 Å
   O: 0 to 1 B at 1.34–1.40 Å, 1 to 3 Li at 1.86–2.33 Å, 0 to 2 Mn at 1.82–1.99 Å


## Li2MnBr4 polymorphs (±1.1 kcal/mol)

1) Imma, 159.6 Å³ per formula unit, energy above the lowest 7.7 kcal/mol; a = 7.784 Å, b = 7.844 Å, c = 10.457 Å
   Li (0.000, 0.500, 0.500): 6 Br at 2.63–2.79 Å
   Li (0.750, 0.250, 0.250): 6 Br at 2.68 Å
   Mn (0.000, 0.500, 0.000): 6 Br at 2.60–2.74 Å
   Br (0.500, 0.514, 0.748): 1 Mn at 2.60 Å, 3 Li at 2.63–2.68 Å
   Br (0.745, 0.750, 0.494): 3 Li at 2.68–2.79 Å, 2 Mn at 2.74 Å
2) P4_122, 161.0 Å³ per formula unit, energy above the lowest 2.5 kcal/mol; a = 7.696 Å, c = 10.873 Å
   Li (0.000, 0.752, 0.500): 6 Br at 2.66–2.75 Å
   Li (0.750, 0.000, 0.750): 6 Br at 2.67–2.78 Å
   Mn (0.250, 0.500, 0.250): 6 Br at 2.64–2.71 Å
   Br (0.752, 0.992, 0.006): 4 Li at 2.66–2.78 Å, 1 Mn at 2.69 Å
   Br (0.248, 0.495, 0.493): 2 Mn at 2.64–2.71 Å, 2 Li at 2.69–2.75 Å
3) Cmmm, 160.9 Å³ per formula unit, energy above the lowest 0.0 kcal/mol; a = 7.684 Å, b = 10.910 Å, c = 3.838 Å
   Li (0.250, 0.750, 0.500): 6 Br at 2.72 Å
   Mn (0.000, 0.500, 0.000): 6 Br at 2.68 Å
   Br (0.744, 0.000, 0.500): 2 Mn at 2.68 Å, 2 Li at 2.73 Å
   Br (0.000, 0.745, 0.000): 1 Mn at 2.68 Å, 4 Li at 2.72 Å
4) I4/mmm, 159.7 Å³ per formula unit, energy above the lowest 5.5 kcal/mol; a = 5.423 Å, c = 10.857 Å
   Li (0.000, 0.500, 0.250): 6 Br at 2.71 Å
   Mn (0.000, 0.000, 0.500): 6 Br at 2.62–2.71 Å
   Br (0.000, 0.000, 0.259): 1 Mn at 2.62 Å, 4 Li at 2.71 Å
   Br (0.000, 0.500, 0.500): 2 Mn at 2.71 Å, 2 Li at 2.71 Å


## Li2MnC2O6 polymorphs (±7 kJ/mol)

a) P2_1/c, 116.2 Å³ per formula unit, relative energy 12.0 kJ/mol
   Li: 4 O at 1.92–2.14 Å
   Mn: 6 O at 2.16–2.20 Å
   C: 3 O at 1.28–1.29 Å
   O: 1 C at 1.29 Å, 1 Li at 1.94 Å, 1 Mn at 2.16 Å
   O: 1 C at 1.28 Å, 1 Li at 1.99 Å, 1 Mn at 2.20 Å
   O: 1 C at 1.29 Å, 2 Li at 1.92–2.14 Å, 1 Mn at 2.20 Å

b) P2_1/c, 143.8 Å³ per formula unit, relative energy 23.1 kJ/mol
   Li: 4 O at 1.90–2.12 Å
   Mn: 6 O at 2.09–2.28 Å
   C: 3 O at 1.27–1.30 Å
   O: 1 C at 1.30 Å, 2 Li at 1.96–2.12 Å, 1 Mn at 2.22 Å
   O: 1 C at 1.27 Å, 1 Li at 1.92 Å, 1 Mn at 2.09 Å
   O: 1 C at 1.28 Å, 1 Li at 1.90 Å, 1 Mn at 2.28 Å

c) Fdd2, 123.5 Å³ per formula unit, relative energy 0.0 kJ/mol
   Li: 4 O at 1.93–2.10 Å
   Mn: 6 O at 2.13–2.28 Å
   C: 3 O at 1.28 Å
   O: 1 C at 1.28 Å, 1 Li at 1.94 Å, 1 Mn at 2.13 Å
   O: 1 C at 1.29 Å, 2 Li at 1.95–2.10 Å, 1 Mn at 2.28 Å
   O: 1 C at 1.28 Å, 1 Li at 1.93 Å, 1 Mn at 2.16 Å


## Li2MnCr2O6 polymorphs

A) C2/m, 103.0 Å³ per formula unit, relative energy 0.0 kJ/mol; a = 12.657 Å, b = 8.610 Å, c = 5.849 Å, β = 104.3 °
   Li: 6 O at 2.10–2.19 Å
   Mn: 6 O at 1.87–1.93 Å
   Cr: 6 O at 1.93–2.02 Å
   O: 0 to 2 Mn at 1.87–1.93 Å, 1 to 3 Cr at 1.93–2.02 Å, 2 Li at 2.10–2.19 Å

B) Cmce, 106.7 Å³ per formula unit, relative energy 49.7 kJ/mol; a = 8.593 Å, b = 5.001 Å, c = 9.935 Å
   Li: 4 O at 1.98–2.10 Å
   Mn: 6 O at 1.88–1.94 Å
   Cr: 6 O at 1.94–2.00 Å
   O: 1 Mn at 1.88–1.94 Å, 2 Cr at 1.94–2.00 Å, 0 to 2 Li at 1.98–2.10 Å